Crystal structure (computed, ±0.03 eV per atom)

### As2Te3
Space group P2_1/c (No. 14), 40 atoms in the conventional cell
Cell: a = 10.289 Å, b = 16.156 Å, c = 6.946 Å, β = 103.34 °
Te ×4 at 0.4892 0.5651 0.7415
Te ×4 at 0.5121 0.3110 0.7630
Te ×4 at 0.8522 0.5594 0.5299
Te ×4 at 0.1523 0.5643 0.9529
Te ×4 at 0.8490 0.3138 0.5512
Te ×4 at 0.8637 0.8128 0.5129
As ×4 at 0.2759 0.3098 0.3656
As ×4 at 0.3131 0.8096 0.3517
As ×4 at 0.3217 0.5744 0.3463
As ×4 at 0.6821 0.5461 0.1659
Volume 140.4 Å³ per formula unit, formation energy 0.04 eV per formula unit